Relaxed crystal structures (computed, machine-learned potential, ±0.03 eV/atom)

LiMnP2O7
Space group P2_1/c (No. 14), 44 atoms in the conventional cell
Cell: a = 6.733 Å, b = 7.910 Å, c = 9.415 Å, β = 111.21 °
Li ×4 at 0.7994 0.1307 0.4665; neighbours 5 O at 1.99–2.40 Å
Mn ×4 at 0.7223 0.7635 0.0048; neighbours 6 O at 1.87–2.26 Å
P ×4 at 0.0402 0.4601 0.7045; neighbours 4 O at 1.50–1.60 Å
P ×4 at 0.4544 0.5809 0.7020; neighbours 4 O at 1.50–1.61 Å
O ×4 at 0.6141 0.9196 0.3667; neighbours 1 P at 1.53 Å, 1 Mn at 1.91 Å, 1 Li at 2.09 Å
O ×4 at 0.1596 0.0651 0.8497; neighbours 1 P at 1.50 Å, 1 Mn at 1.89 Å
O ×4 at 0.0421 0.3165 0.6009; neighbours 1 P at 1.50 Å, 1 Mn at 2.20 Å, 1 Li at 2.22 Å
O ×4 at 0.2248 0.5936 0.7169; neighbours 2 P at 1.60 Å
O ×4 at 0.9186 0.5922 0.1293; neighbours 1 P at 1.54 Å, 1 Mn at 1.96 Å, 2 Li at 2.28–2.40 Å
O ×4 at 0.4652 0.7697 0.1067; neighbours 1 P at 1.50 Å, 1 Li at 1.99 Å, 1 Mn at 2.26 Å
O ×4 at 0.4667 0.0898 0.1346; neighbours 1 P at 1.51 Å, 1 Mn at 1.87 Å
Volume 116.9 Å³ per formula unit, formation energy -2.460 eV/atom

Li2MnP2O7
Space group P2_1/c (No. 14), 48 atoms in the conventional cell
Cell: a = 5.058 Å, b = 6.722 Å, c = 16.133 Å, β = 90.28 °
Li ×4 at 0.2734 0.0369 0.2671; neighbours 4 O at 1.88–2.40 Å
Li ×4 at 0.2539 0.7516 0.9823; neighbours 4 O at 1.88–2.23 Å
Mn ×4 at 0.2437 0.4190 0.1324; neighbours 6 O at 2.14–2.23 Å
P ×4 at 0.2426 0.2228 0.4298; neighbours 4 O at 1.51–1.61 Å
P ×4 at 0.2297 0.5980 0.3321; neighbours 4 O at 1.51–1.62 Å
O ×4 at 0.4684 0.6633 0.0708; neighbours 1 P at 1.52 Å, 1 Li at 1.88 Å, 1 Mn at 2.23 Å
O ×4 at 0.3765 0.7788 0.3648; neighbours 1 P at 1.52 Å, 2 Li at 2.01–2.40 Å, 1 Mn at 2.14 Å
O ×4 at 0.3638 0.4933 0.2611; neighbours 1 P at 1.51 Å, 1 Li at 1.92 Å, 1 Mn at 2.22 Å
O ×4 at 0.2378 0.4600 0.4143; neighbours 2 P at 1.61 Å, 1 Li at 2.23 Å
O ×4 at 0.1170 0.2989 0.0143; neighbours 1 P at 1.51 Å, 1 Li at 1.91 Å, 1 Mn at 2.16 Å
O ×4 at 0.0809 0.1282 0.3615; neighbours 1 P at 1.51 Å, 1 Li at 1.91 Å, 1 Mn at 2.16 Å
O ×4 at 0.0570 0.1482 0.1842; neighbours 1 P at 1.51 Å, 1 Li at 1.88 Å, 1 Mn at 2.22 Å
Volume 137.1 Å³ per formula unit, formation energy -2.568 eV/atom

Li2MnP4O12
Space group P2_1/c (No. 14), 76 atoms in the conventional cell
Cell: a = 7.045 Å, b = 10.078 Å, c = 14.497 Å, β = 103.88 °
Li ×4 at 0.2817 0.9570 0.7838; neighbours 4 O at 1.87–2.03 Å
Li ×4 at 0.5893 0.0655 0.9367; neighbours 4 O at 1.95–2.07 Å
Mn ×4 at 0.0342 0.7116 0.1292; neighbours 5 O at 2.05–2.24 Å
P ×4 at 0.9367 0.3394 0.5680; neighbours 4 O at 1.46–1.60 Å
P ×4 at 0.4181 0.6543 0.7668; neighbours 4 O at 1.48–1.61 Å
P ×4 at 0.3276 0.2693 0.5526; neighbours 4 O at 1.48–1.60 Å
P ×4 at 0.0499 0.8930 0.3131; neighbours 4 O at 1.48–1.59 Å
O ×4 at 0.1696 0.3432 0.5973; neighbours 2 P at 1.59 Å
O ×4 at 0.5749 0.6693 0.8645; neighbours 2 P at 1.58 Å
O ×4 at 0.5045 0.5759 0.7008; neighbours 1 P at 1.48 Å, 2 Li at 1.90–1.95 Å
O ×4 at 0.5330 0.8733 0.9615; neighbours 1 P at 1.48 Å, 2 Li at 1.98–2.03 Å
O ×4 at 0.7734 0.6858 0.0284; neighbours 1 P at 1.48 Å, 1 Mn at 2.07 Å
O ×4 at 0.6734 0.2156 0.2674; neighbours 1 P at 1.49 Å, 1 Li at 1.95 Å, 1 Mn at 2.24 Å
O ×4 at 0.7438 0.4372 0.2032; neighbours 2 P at 1.59 Å
O ×4 at 0.1342 0.5617 0.3744; neighbours 1 P at 1.46 Å, 1 Li at 1.87 Å
O ×4 at 0.8622 0.3470 0.4618; neighbours 1 P at 1.51 Å, 1 Li at 2.07 Å, 1 Mn at 2.14 Å
O ×4 at 0.9430 0.0132 0.3318; neighbours 1 P at 1.49 Å, 1 Li at 2.03 Å, 1 Mn at 2.07 Å
O ×4 at 0.1132 0.8106 0.4092; neighbours 2 P at 1.59 Å
O ×4 at 0.9418 0.8059 0.2358; neighbours 1 P at 1.48 Å, 1 Mn at 2.05 Å
Volume 249.8 Å³ per formula unit, formation energy -2.506 eV/atom

Li7Mn4P8O28
Space group P2_1 (No. 4), 94 atoms in the conventional cell
Cell: a = 9.707 Å, b = 9.677 Å, c = 11.117 Å, β = 102.63 °
Li ×2 at 0.0777 0.5735 0.9523; neighbours 4 O at 1.93–2.01 Å
Li ×2 at 0.1580 0.8941 0.4683; neighbours 4 O at 1.89–1.99 Å
Li ×2 at 0.9108 0.0919 0.5363; neighbours 4 O at 1.90–2.29 Å
Li ×2 at 0.6319 0.2266 0.0517; neighbours 5 O at 1.91–2.29 Å
Li ×2 at 0.6354 0.9488 0.0051; neighbours 4 O at 1.80–2.04 Å
Li ×2 at 0.6654 0.6066 0.4751; neighbours 4 O at 1.88–1.96 Å
Li ×2 at 0.4042 0.4162 0.5398; neighbours 5 O at 1.93–2.28 Å
Mn ×2 at 0.0512 0.0712 0.8338; neighbours 6 O at 1.88–2.26 Å
Mn ×2 at 0.9894 0.7858 0.6806; neighbours 6 O at 2.09–2.67 Å
Mn ×2 at 0.5530 0.4143 0.8202; neighbours 6 O at 2.11–2.32 Å
Mn ×2 at 0.5091 0.7135 0.6846; neighbours 5 O at 2.10–2.25 Å
P ×2 at 0.2298 0.5464 0.7413; neighbours 4 O at 1.51–1.59 Å
P ×2 at 0.1365 0.2952 0.6100; neighbours 4 O at 1.49–1.60 Å
P ×2 at 0.1803 0.0650 0.2526; neighbours 4 O at 1.51–1.61 Å
P ×2 at 0.1234 0.8392 0.0784; neighbours 4 O at 1.50–1.60 Å
P ×2 at 0.7299 0.9646 0.7511; neighbours 4 O at 1.47–1.60 Å
P ×2 at 0.6342 0.2070 0.6020; neighbours 4 O at 1.49–1.60 Å
P ×2 at 0.6926 0.4329 0.2592; neighbours 4 O at 1.49–1.59 Å
P ×2 at 0.6290 0.6463 0.0765; neighbours 4 O at 1.51–1.60 Å
O ×2 at 0.2380 0.5793 0.8755; neighbours 1 P at 1.51 Å, 3 Li at 1.93–2.04 Å
O ×2 at 0.2168 0.1476 0.9317; neighbours 1 P at 1.52 Å, 1 Mn at 1.88 Å
O ×2 at 0.1600 0.9238 0.7730; neighbours 1 P at 1.55 Å, 2 Mn at 1.98–2.20 Å
O ×2 at 0.1383 0.6415 0.6492; neighbours 1 P at 1.51 Å, 1 Li at 2.07 Å, 1 Mn at 2.09 Å
O ×2 at 0.1556 0.3985 0.7252; neighbours 2 P at 1.59 Å
O ×2 at 0.0701 0.1686 0.6531; neighbours 1 P at 1.51 Å, 1 Li at 1.94 Å, 1 Mn at 2.26 Å
O ×2 at 0.0348 0.3681 0.5019; neighbours 1 P at 1.55 Å, 2 Li at 1.99–2.29 Å, 1 Mn at 2.14 Å
O ×2 at 0.2257 0.7196 0.4318; neighbours 1 P at 1.49 Å, 2 Li at 1.89 Å
O ×2 at 0.1351 0.9096 0.2108; neighbours 2 P at 1.60 Å
O ×2 at 0.1809 0.0699 0.3881; neighbours 1 P at 1.51 Å, 2 Li at 1.92–1.96 Å, 1 Mn at 2.67 Å
O ×2 at 0.1149 0.4784 0.2686; neighbours 1 P at 1.57 Å, 2 Mn at 1.97–2.25 Å
O ×2 at 0.0631 0.6957 0.0928; neighbours 1 P at 1.53 Å, 1 Mn at 1.94 Å, 1 Li at 1.99 Å
O ×2 at 0.0679 0.1614 0.1826; neighbours 1 P at 1.51 Å, 1 Li at 2.01 Å, 1 Mn at 2.11 Å
O ×2 at 0.0304 0.9315 0.9864; neighbours 1 P at 1.50 Å, 1 Li at 1.94 Å, 1 Mn at 2.21 Å
O ×2 at 0.7236 0.9319 0.8793; neighbours 1 P at 1.47 Å, 1 Li at 1.80 Å
O ×2 at 0.7280 0.3243 0.9418; neighbours 1 P at 1.51 Å, 1 Li at 1.94 Å, 1 Mn at 2.11 Å
O ×2 at 0.6521 0.8681 0.6507; neighbours 1 P at 1.52 Å, 1 Li at 2.12 Å, 1 Mn at 2.13 Å
O ×2 at 0.6744 0.5864 0.7756; neighbours 1 P at 1.52 Å, 2 Mn at 2.10–2.16 Å
O ×2 at 0.6568 0.1121 0.7226; neighbours 2 P at 1.60 Å
O ×2 at 0.5736 0.3391 0.6415; neighbours 1 P at 1.51 Å, 1 Li at 1.93 Å, 1 Mn at 2.17 Å
O ×2 at 0.5265 0.1334 0.4996; neighbours 1 P at 1.54 Å, 2 Li at 1.96–2.28 Å, 1 Mn at 2.15 Å
O ×2 at 0.7217 0.7759 0.4192; neighbours 1 P at 1.49 Å, 2 Li at 1.88–1.95 Å
O ×2 at 0.6961 0.4383 0.3937; neighbours 1 P at 1.49 Å, 2 Li at 1.90–1.92 Å
O ×2 at 0.6260 0.5762 0.2060; neighbours 2 P at 1.59 Å
O ×2 at 0.6238 0.0310 0.2883; neighbours 1 P at 1.53 Å, 2 Mn at 2.18–2.25 Å, 1 Li at 2.28 Å
O ×2 at 0.5708 0.7905 0.0838; neighbours 1 P at 1.51 Å, 2 Li at 1.94–2.29 Å, 1 Mn at 2.14 Å
O ×2 at 0.5987 0.3175 0.1957; neighbours 1 P at 1.52 Å, 1 Li at 1.91 Å, 1 Mn at 2.12 Å
O ×2 at 0.5309 0.5640 0.9782; neighbours 1 P at 1.51 Å, 2 Li at 2.00–2.20 Å, 1 Mn at 2.32 Å
Volume 509.5 Å³ per formula unit, formation energy -2.558 eV/atom